## CdHg2 polymorphs (calculated, from a machine-learned potential, ±7 meV/atom)

A) I4/mmm, 65.7 Å³ per formula unit, relative energy 0 meV/atom; a = 3.921 Å, c = 8.548 Å
   Cd (0.000, 0.000, 0.000): 10 Hg at 2.85–3.12 Å
   Hg (0.000, 0.000, 0.333): 5 Cd at 2.85–3.12 Å, 5 Hg at 2.86–3.11 Å

B) Fmmm, 66.6 Å³ per formula unit, relative energy 34 meV/atom; a = 2.875 Å, b = 5.652 Å, c = 16.396 Å
   Cd (0.500, 0.500, 0.500): 6 Cd at 2.87–3.17 Å, 4 Hg at 3.08 Å
   Hg (0.000, 0.000, 0.834): 8 Hg at 2.87–3.17 Å, 2 Cd at 3.08 Å